Crystal structures (computed, from a machine-learned potential, ±0.03 eV per atom)

BiBr
Space group C2/m (No. 12), 32 atoms in the conventional cell
Cell: a = 13.279 Å, b = 4.262 Å, c = 19.901 Å, β = 107.00 °
Bi ×4 at 0.1682 0.0000 0.4955
Bi ×4 at 0.1729 0.0000 0.0058
Bi ×4 at 0.7031 0.5000 0.6538
Bi ×4 at 0.0689 0.0000 0.8476
Br ×4 at 0.1386 0.0000 0.3143
Br ×4 at 0.9405 0.5000 0.8807
Br ×4 at 0.9550 0.5000 0.3871
Br ×4 at 0.6954 0.0000 0.8118
Volume 67.3 Å³ per formula unit, formation energy -0.94 eV per formula unit

CdBi8Br10O8
Space group Cmmm (No. 65), 54 atoms in the conventional cell
Cell: a = 5.508 Å, b = 38.265 Å, c = 5.508 Å
Cd ×2 at 0.0000 0.5000 0.0000
Bi ×4 at 0.5000 0.3228 0.5000
Bi ×4 at 0.0000 0.3222 0.0000
Bi ×4 at 0.5000 0.1124 0.5000
Bi ×4 at 0.0000 0.1124 0.0000
Br ×4 at 0.5000 0.2174 0.5000
Br ×4 at 0.0000 0.2174 0.0000
Br ×4 at 0.5000 0.4270 0.5000
Br ×4 at 0.0000 0.4272 0.0000
Br ×2 at 0.0000 0.0000 0.0000
Br ×2 at 0.0000 0.5000 0.5000
O ×16 at 0.2512 0.1450 0.2488
Volume 580.4 Å³ per formula unit, formation energy -29.26 eV per formula unit

CdBiSe2Br
Space group Pnma (No. 62), 20 atoms in the conventional cell
Cell: a = 9.989 Å, b = 4.093 Å, c = 13.060 Å
Cd ×4 at 0.0085 0.2500 0.2645
Bi ×4 at 0.8078 0.2500 0.9701
Se ×4 at 0.2490 0.7500 0.6711
Se ×4 at 0.5537 0.2500 0.6156
Br ×4 at 0.0761 0.7500 0.3960
Volume 133.5 Å³ per formula unit, formation energy -3.10 eV per formula unit

Bi2BrClO2
Space group P4mm (No. 99), 6 atoms in the conventional cell
Cell: a = 3.887 Å, c = 7.654 Å
Bi ×1 at 0.0000 0.0000 0.8424
Bi ×1 at 0.5000 0.5000 0.1680
Br ×1 at 0.5000 0.5000 0.6423
Cl ×1 at 0.0000 0.0000 0.3382
O ×2 at 0.5000 0.0000 0.0045
Volume 115.6 Å³ per formula unit, formation energy -7.24 eV per formula unit

CsBi2Br7
Space group P-1 (No. 2), 20 atoms in the conventional cell
Cell: a = 7.477 Å, b = 9.475 Å, c = 10.506 Å, α = 76.36 °, β = 84.02 °, γ = 76.93 °
Cs ×2 at 0.3911 0.8574 0.3157
Bi ×2 at 0.8699 0.6454 0.6227
Bi ×2 at 0.3069 0.7086 0.9409
Br ×2 at 0.8732 0.8770 0.4252
Br ×2 at 0.9557 0.7997 0.7944
Br ×2 at 0.4961 0.7735 0.6680
Br ×2 at 0.7516 0.4838 0.4478
Br ×2 at 0.8985 0.3405 0.8294
Br ×2 at 0.2688 0.9902 0.9468
Br ×2 at 0.6252 0.6323 0.0703
Volume 351.8 Å³ per formula unit, formation energy -9.97 eV per formula unit

Cs2KBiBr6
Space group Fm-3m (No. 225), 40 atoms in the conventional cell
Cell: a = 11.710 Å
Cs ×8 at 0.7500 0.7500 0.7500
K ×4 at 0.5000 0.0000 0.0000
Bi ×4 at 0.0000 0.5000 0.5000
Br ×24 at 0.7403 0.0000 0.5000
Volume 401.4 Å³ per formula unit, formation energy -15.13 eV per formula unit

Polymorphs of K2BiBr5O2 (±6 kJ/mol)

A) Pnma, 291.5 Å³ per formula unit, energy above the lowest 324.4 kJ/mol; a = 8.230 Å, b = 21.802 Å, c = 12.995 Å
   K: 2 O at 2.77–2.88 Å, 7 Br at 3.27–4.07 Å
   Bi: 6 Br at 2.67–3.08 Å
   Br: 1 to 2 Bi at 2.67–3.08 Å, 2 to 4 K at 3.27–4.07 Å
   O: 2 K at 2.77–2.88 Å
B) P2_12_12_1, 276.3 Å³ per formula unit, energy above the lowest 0.0 kJ/mol; a = 8.915 Å, b = 13.020 Å, c = 19.044 Å
   K: 2 O at 2.53–3.46 Å, 3 to 7 Br at 3.11–4.21 Å
   Bi: 1 O at 2.22 Å, 5 Br at 2.70–3.53 Å
   Br: 0 to 1 O at 1.77–1.83 Å, 0 to 4 K at 3.11–4.21 Å, 0 to 2 Bi at 2.70–3.53 Å
   O: 1 Br at 1.77–1.83 Å, 1 to 3 K at 2.53–3.46 Å, 0 to 1 Bi at 2.22 Å

QBi2BrO4, Q = Nd, Sm, Eu, Gd, Dy, Ho and Lu, space group P4/mmm (No. 123) (±0.03 eV/atom)

| compound | a (Å) | c (Å) | volume per formula unit (Å³) | Q–O distance (Å) | formation energy from the elements (eV/atom) |
| --- | --- | --- | --- | --- | --- |
| NdBi2BrO4 | 3.909 | 9.138 | 139.7 | 2.43 | -2.090 |
| SmBi2BrO4 | 3.891 | 9.118 | 138.1 | 2.41 | -2.098 |
| EuBi2BrO4 | 3.883 | 9.139 | 137.8 | 2.40 | -1.985 |
| GdBi2BrO4 | 3.878 | 9.105 | 136.9 | 2.39 | -2.107 |
| DyBi2BrO4 | 3.862 | 9.079 | 135.4 | 2.37 | -2.130 |
| HoBi2BrO4 | 3.853 | 9.076 | 134.7 | 2.36 | -2.137 |
| LuBi2BrO4 | 3.822 | 9.068 | 132.5 | 2.33 | -2.127 |

Crystal structures (±0.03 eV per atom)

Rb3BiBr6
Space group Pnma (No. 62), 80 atoms in the conventional cell
Cell: a = 13.092 Å, b = 26.570 Å, c = 8.368 Å
Rb ×8 at 0.8439 0.3402 0.5672; neighbours 8 Br at 3.26–3.94 Å
Rb ×8 at 0.6788 0.0444 0.0704; neighbours 9 Br at 3.43–4.21 Å
Rb ×8 at 0.9902 0.1579 0.0760; neighbours 8 Br at 3.41–3.65 Å
Bi ×4 at 0.0000 0.5000 0.0000; neighbours 6 Br at 2.81–2.88 Å
Bi ×4 at 0.3318 0.7500 0.0054; neighbours 6 Br at 2.82–2.88 Å
Br ×8 at 0.2738 0.8298 0.7902; neighbours 1 Bi at 2.88 Å, 4 Rb at 3.38–3.65 Å
Br ×8 at 0.8807 0.4314 0.8218; neighbours 1 Bi at 2.83 Å, 4 Rb at 3.26–3.75 Å
Br ×8 at 0.9301 0.4518 0.2886; neighbours 1 Bi at 2.88 Å, 5 Rb at 3.47–3.94 Å
Br ×4 at 0.8674 0.2500 0.8575; neighbours 1 Bi at 2.85 Å, 4 Rb at 3.43–3.45 Å
Br ×4 at 0.4699 0.2500 0.1422; neighbours 1 Bi at 2.88 Å, 4 Rb at 3.40 Å
Br ×8 at 0.6093 0.1711 0.7884; neighbours 1 Bi at 2.82 Å, 4 Rb at 3.44–4.21 Å
Br ×8 at 0.1718 0.0635 0.0043; neighbours 1 Bi at 2.81 Å, 4 Rb at 3.46–3.60 Å
Volume 363.9 Å³ per formula unit, formation energy -15.25 eV per formula unit

Bi7RhBr8
Space group P2_1/c (No. 14), 64 atoms in the conventional cell
Cell: a = 9.061 Å, b = 14.538 Å, c = 17.910 Å, β = 119.20 °
Bi ×4 at 0.6854 0.9481 0.6361; neighbours 3 Br at 2.91–3.52 Å
Bi ×4 at 0.6442 0.2919 0.8496; neighbours 1 Rh at 2.72 Å, 4 Br at 2.83–3.08 Å
Bi ×4 at 0.9698 0.7340 0.6712; neighbours 4 Br at 2.87–2.99 Å
Bi ×4 at 0.5316 0.7948 0.4895; neighbours 1 Rh at 2.73 Å, 2 Br at 2.78–3.42 Å
Bi ×4 at 0.8114 0.8516 0.8154; neighbours 2 Br at 2.78–3.53 Å
Bi ×4 at 0.7342 0.6342 0.7817; neighbours 1 Rh at 2.71 Å, 4 Br at 2.83–3.53 Å
Bi ×4 at 0.5548 0.6011 0.5762; neighbours 1 Rh at 2.73 Å, 2 Br at 2.91–2.96 Å
Rh ×4 at 0.6623 0.7645 0.6604; neighbours 4 Bi at 2.71 Å
Br ×4 at 0.3019 0.9604 0.5573; neighbours 2 Bi at 2.87–3.05 Å
Br ×4 at 0.5193 0.8970 0.8212; neighbours 2 Bi at 2.78–3.08 Å
Br ×4 at 0.4104 0.6339 0.7684; neighbours 3 Bi at 2.83–3.52 Å
Br ×4 at 0.2015 0.6533 0.5246; neighbours 2 Bi at 2.83–2.96 Å
Br ×4 at 0.8853 0.9482 0.0992; neighbours 2 Bi at 2.88–2.91 Å
Br ×4 at 0.8373 0.7885 0.4885; neighbours 3 Bi at 2.78–3.53 Å
Br ×4 at 0.0467 0.9313 0.6994; neighbours 3 Bi at 2.91–3.48 Å
Br ×4 at 0.1109 0.6794 0.8469; neighbours 4 Bi at 2.87–3.53 Å
Volume 514.8 Å³ per formula unit, formation energy -7.70 eV per formula unit

Bi4RuBr2
Space group C2/m (No. 12), 28 atoms in the conventional cell
Cell: a = 15.837 Å, b = 6.690 Å, c = 10.701 Å, β = 131.09 °
Bi ×4 at 0.5576 0.0000 0.3665; neighbours 2 Ru at 2.89 Å, 1 Br at 3.48 Å
Bi ×4 at 0.6687 0.0000 0.7284; neighbours 2 Ru at 2.88 Å, 2 Br at 3.34–3.58 Å
Bi ×4 at 0.6778 0.5000 0.5733; neighbours 2 Ru at 2.76 Å, 2 Br at 2.96–3.00 Å
Bi ×4 at 0.4104 0.5000 0.2139; neighbours 2 Ru at 2.76 Å, 2 Br at 2.94–3.05 Å
Ru ×4 at 0.5000 0.7098 0.5000; neighbours 8 Bi at 2.76–2.89 Å, 1 Ru at 2.81 Å
Br ×4 at 0.6047 0.5000 0.2339; neighbours 3 Bi at 2.94–3.34 Å
Br ×4 at 0.8341 0.5000 0.9399; neighbours 4 Bi at 2.96–3.58 Å
Volume 213.6 Å³ per formula unit, formation energy -1.89 eV per formula unit

Bi19S27Br3
Space group R3 (No. 146), 294 atoms in the conventional cell
Cell: a = 26.507 Å, c = 12.005 Å
Bi ×9 at 0.9666 0.5464 0.9111; neighbours 5 S at 2.58–2.99 Å, 2 Br at 3.43–3.53 Å
Bi ×9 at 0.9704 0.5491 0.2538; neighbours 5 S at 2.59–2.91 Å, 2 Br at 3.42–3.48 Å
Bi ×9 at 0.9673 0.5474 0.5904; neighbours 5 S at 2.60–2.99 Å, 2 Br at 3.42–3.51 Å
Bi ×9 at 0.6999 0.7868 0.7580; neighbours 5 S at 2.58–2.99 Å, 2 Br at 3.43–3.53 Å
Bi ×9 at 0.6993 0.7860 0.0786; neighbours 5 S at 2.60–2.99 Å, 2 Br at 3.42–3.51 Å
Bi ×9 at 0.6962 0.7842 0.4151; neighbours 5 S at 2.59–2.91 Å, 2 Br at 3.42–3.48 Å
Bi ×3 at 0.6667 0.3333 0.4998; neighbours 6 S at 2.86 Å
Bi ×3 at 0.3333 0.6667 0.3336; neighbours 6 S at 2.86 Å
Bi ×9 at 0.5155 0.7319 0.4208; neighbours 6 S at 2.65–3.04 Å
Bi ×9 at 0.5035 0.7148 0.0854; neighbours 8 S at 2.64–3.26 Å
Bi ×9 at 0.5139 0.7302 0.7471; neighbours 7 S at 2.64–3.38 Å
Bi ×9 at 0.1629 0.6181 0.5835; neighbours 8 S at 2.64–3.25 Å
Bi ×9 at 0.1510 0.6012 0.2485; neighbours 6 S at 2.65–3.04 Å
Bi ×9 at 0.1526 0.6032 0.9220; neighbours 7 S at 2.64–3.38 Å
S ×9 at 0.8849 0.5075 0.7498; neighbours 4 Bi at 2.69–3.38 Å
S ×9 at 0.8857 0.5116 0.0864; neighbours 4 Bi at 2.65–3.16 Å
S ×9 at 0.8864 0.5113 0.4175; neighbours 4 Bi at 2.67–3.21 Å
S ×9 at 0.7817 0.8258 0.9189; neighbours 4 Bi at 2.69–3.38 Å
S ×9 at 0.7802 0.8221 0.2518; neighbours 4 Bi at 2.67–3.20 Å
S ×9 at 0.7809 0.8216 0.5825; neighbours 4 Bi at 2.65–3.16 Å
S ×9 at 0.6147 0.7745 0.9172; neighbours 5 Bi at 2.60–3.26 Å
S ×9 at 0.6128 0.7738 0.2517; neighbours 5 Bi at 2.58–3.21 Å
S ×9 at 0.6137 0.7753 0.5847; neighbours 5 Bi at 2.59–3.01 Å
S ×9 at 0.0521 0.5589 0.7519; neighbours 5 Bi at 2.60–3.25 Å
S ×9 at 0.0528 0.5580 0.0843; neighbours 5 Bi at 2.59–3.01 Å
S ×9 at 0.0538 0.5594 0.4171; neighbours 5 Bi at 2.58–3.20 Å
S ×9 at 0.7832 0.4006 0.9181; neighbours 4 Bi at 2.64–3.04 Å
S ×9 at 0.7796 0.3962 0.2518; neighbours 3 Bi at 2.64–2.74 Å
S ×9 at 0.7830 0.4005 0.5834; neighbours 4 Bi at 2.67–3.00 Å
S ×9 at 0.8837 0.9329 0.7508; neighbours 4 Bi at 2.64–3.04 Å
S ×9 at 0.8831 0.9325 0.0855; neighbours 4 Bi at 2.66–2.99 Å
S ×9 at 0.8871 0.9372 0.4174; neighbours 3 Bi at 2.64–2.73 Å
Br ×9 at 0.6663 0.6668 0.9182; neighbours 6 Bi at 3.42–3.53 Å
Br ×9 at 0.0003 0.6665 0.7509; neighbours 6 Bi at 3.42–3.53 Å
Volume 1217.5 Å³ per formula unit, formation energy -16.38 eV per formula unit

Bi3Se4Br
Space group C2/m (No. 12), 32 atoms in the conventional cell
Cell: a = 20.474 Å, b = 4.043 Å, c = 11.961 Å, β = 115.11 °
Bi ×4 at 0.5909 0.5000 0.4691; neighbours 3 Se at 2.75 Å, 4 Br at 3.27–3.52 Å
Bi ×4 at 0.6729 0.0000 0.2380; neighbours 6 Se at 2.76–3.29 Å
Bi ×4 at 0.6483 0.5000 0.9117; neighbours 5 Se at 2.70–3.11 Å, 2 Br at 3.44 Å
Se ×4 at 0.9189 0.5000 0.0101; neighbours 3 Bi at 2.76–2.82 Å
Se ×4 at 0.6915 0.0000 0.5250; neighbours 3 Bi at 2.76–3.29 Å
Se ×4 at 0.5739 0.5000 0.2281; neighbours 3 Bi at 2.75–2.83 Å
Se ×4 at 0.7538 0.5000 0.1438; neighbours 5 Bi at 2.70–3.11 Å
Br ×4 at 0.9542 0.5000 0.3333; neighbours 6 Bi at 3.27–3.52 Å
Volume 224.1 Å³ per formula unit, formation energy -3.12 eV per formula unit

BiSeBr
Space group Pnma (No. 62), 12 atoms in the conventional cell
Cell: a = 8.086 Å, b = 4.080 Å, c = 10.568 Å
Bi ×4 at 0.3652 0.2500 0.1304; neighbours 3 Se at 2.72–2.82 Å, 4 Br at 3.06–3.49 Å
Se ×4 at 0.8148 0.7500 0.5499; neighbours 3 Bi at 2.72–2.82 Å
Br ×4 at 0.5232 0.7500 0.3099; neighbours 4 Bi at 3.06–3.49 Å
Volume 87.2 Å³ per formula unit, formation energy -1.53 eV per formula unit

Lowest-energy products of mixtures of solids, 0 K

BiBr3 + RuBr3: no products of lower energy found

NaBr + Hg: no products of lower energy found

GeO2 + Ru: no products of lower energy found

H2S + IrS2: no products of lower energy found

5 TbF3 + 6 K -> 2 Tb + 3 K2TbF5
Formation energies (kcal/mol): TbF3 -406; K 0; Tb 0; K2TbF5 -687.
ΔE = 2×(0) + 3×(-687) − 5×(-406) − 6×(0) = -31 ± 12 kcal/mol

CsI + PrI3: no products of lower energy found

Rb2Se + Rh2Se3: no products of lower energy found

Tl2Te3 + 2 Dy -> 2 Tl + Dy2Te3
Formation energies (kcal/mol): Tl2Te3 -19.4; Dy 0.0; Tl 0.0; Dy2Te3 -190.6.
ΔE = 2×(0.0) + 1×(-190.6) − 1×(-19.4) − 2×(0.0) ≈ -171 ± 6 kcal/mol

BiBr3 + GaBr3: no products of lower energy found
3 CrO3 + Y2O3 ⟶ Y2Cr3O12   -2.27 ± 0.3 eV
PdTe2 + 2 Ba ⟶ Pd + 2 BaTe   -7.30 ± 0.19 eV
HoBr3 + PBr5: no products of lower energy found
PBr5 + ZrBr4: no products of lower energy found
Tm2Te3 + PtTe2: no products of lower energy found
La2Te3 + BaTe: no products of lower energy found
HfTe2 + 4 K ⟶ Hf + 2 K2Te   -4.14 ± 0.3 eV

LBi2BrO4, L = Pr, Tb, Er, Tm and Yb, space group P4/mmm (No. 123)

compound,a (Å),c (Å),volume per formula unit (Å³),formation energy (eV per formula unit)
PrBi2BrO4,3.917,9.153,140.5,-16.65
TbBi2BrO4,3.868,9.090,136.0,-16.97
ErBi2BrO4,3.846,9.068,134.1,-17.14
TmBi2BrO4,3.838,9.067,133.5,-17.10
YbBi2BrO4,3.829,9.084,133.2,-16.41

Lowest-energy products of mixtures of solids, 0 K

BiBr3 + HgBr2: no products of lower energy found
Pr2O3 + Dy2O3: no products of lower energy found
3 Ta2O5 + 10 Lu → 6 Ta + 5 Lu2O3   -805 ± 14 kcal/mol
Ce2Te3 + Pr2Te3: no products of lower energy found
BiF3 + 3 Li → Bi + 3 LiF   -226 ± 3 kcal/mol
ZnS + Os: no products of lower energy found
ThF4 + Tl: no products of lower energy found
BaBr2 + OsBr4: no products of lower energy found
CuF2 + GeF4: no products of lower energy found
CaS + Li: no products of lower energy found